Mixtures of solids and their lowest-energy products at 0 K (computed, machine-learned potential)

3 PbSe + 2 Tm → 3 Pb + Tm2Se3   -7.62 ± 0.3 eV
2 AsF3 + 3 Mo → MoAs2 + 2 MoF3   -2.11 ± 0.2 eV
TbCl3 + Lu: no products of lower energy found
Lu2Se3 + HgSe: no products of lower energy found
EuTe + In: no products of lower energy found
GdCl3 + AuCl3: no products of lower energy found
Ho2Se3 + Ru: no products of lower energy found
AgI + Pt: no products of lower energy found

* * *

PbSe + Tb2Se3: no products of lower energy found
CrF3 + HF: no products of lower energy found
Mg3N2 + 2 Tm → 3 Mg + 2 TmN   -77 ± 14 kcal/mol
GeS + 2 PuS2 → GeS2 + Pu2S3   -18 ± 4 kcal/mol
Eu2O3 + Cd: no products of lower energy found
3 HfF4 + 4 La → 3 Hf + 4 LaF3   -257 ± 9 kcal/mol
3 RuS2 + 4 Tb → 3 Ru + 2 Tb2S3   -407 ± 10 kcal/mol
3 FeF2 + RuF3 → Ru + 3 FeF3   -50 ± 6 kcal/mol

* * *

PbSe2 + Na2Se = 2 NaSe + PbSe   -0.25 ± 0.18 eV
MgO + Pr2O3: no products of lower energy found
ThF4 + SrF2: no products of lower energy found
Na2S + Ho2S3 = 2 NaHoS2   -1.30 ± 0.18 eV
AuBr3 + 3 K = Au + 3 KBr   -11.62 ± 0.14 eV
2 YF3 + 3 Ba = 2 Y + 3 BaF2   -1.79 ± 0.2 eV
MoO2 + B2O3: no products of lower energy found
Er2O3 + Ce2O3: no products of lower energy found

* * *

3 PbSe + 2 Al -> 3 Pb + Al2Se3   -215 ± 30 kJ/mol
La2Se3 + 2 Sm -> La + LaSe + 2 SmSe   -187 ± 30 kJ/mol
SiF4 + W: no products of lower energy found
BaCl2 + LiCl: no products of lower energy found
2 PCl3 + 7 Cu -> 6 CuCl + CuP2   -225 ± 30 kJ/mol
3 PdS + 2 Nd -> 3 Pd + Nd2S3   -913 ± 30 kJ/mol

* * *

3 PbSe + 2 Y → 3 Pb + Y2Se3   -766 ± 30 kJ/mol
4 TiSe2 + 12 FeSe → 5 Fe + 6 FeSe2 + FeTi4Se8   -89 ± 130 kJ/mol
SiO2 + ReO2: no products of lower energy found
PdSe + USe3: no products of lower energy found
ZrI4 + PdI2: no products of lower energy found
2 IrI3 + 3 Eu → 2 Ir + 3 EuI2   -1535 ± 20 kJ/mol
BaCl2 + PtCl2: no products of lower energy found
2 Sb2S3 + 5 Ru → RuS2 + 4 RuSbS   -535 ± 50 kJ/mol

* * *

PbSe2 + PdSe → PbSe + PdSe2   -6 ± 3 kcal/mol
GdCl3 + LuCl3: no products of lower energy found
Tm2O3 + OsO2: no products of lower energy found
WS2 + CdS: no products of lower energy found
ZrTe2 + Ho2Te3: no products of lower energy found
SrO + Np: no products of lower energy found
HoF3 + La → Ho + LaF3   -5 ± 2 kcal/mol
DyI3 + SnI2: no products of lower energy found